## Isostructural EMg14Sn, E = Li, Na and K, P-6m2 (No. 187) (calculated, ±0.05 eV/atom)

compound,a (Å),c (Å),volume per formula unit (Å³),formation energy (eV/atom)
LiMg14Sn,6.341,10.285,358.1,-0.034
NaMg14Sn,6.403,10.393,369.1,-0.001
KMg14Sn,6.521,10.538,388.1,0.070

---

## MgSn polymorphs (±1.3 kJ/mol)

1) P-3m1, 48.6 Å³ per formula unit, energy above the lowest 30.3 kJ/mol; a = 3.289 Å, c = 10.369 Å
   Mg (0.667, 0.333, 0.879): 3 Sn at 3.15 Å, 9 Mg at 3.15–3.29 Å
   Sn (0.333, 0.667, 0.636): 3 Mg at 3.15 Å, 9 Sn at 3.29–3.40 Å
2) C2/m, 46.9 Å³ per formula unit, energy above the lowest 3.1 kJ/mol; a = 11.730 Å, b = 3.384 Å, c = 4.986 Å, β = 108.7 °
   Mg (0.368, 0.000, 0.230): 7 Sn at 3.01–3.31 Å, 5 Mg at 3.38–3.43 Å
   Sn (0.114, 0.000, 0.255): 7 Mg at 3.01–3.31 Å, 3 Sn at 3.05–3.38 Å
3) P-6m2, 47.6 Å³ per formula unit, energy above the lowest 13.0 kJ/mol; a = 3.415 Å, c = 4.710 Å
   Mg (0.667, 0.333, 0.500): 6 Sn at 3.07 Å, 6 Mg at 3.41 Å
   Sn (0.333, 0.667, 0.000): 6 Mg at 3.07 Å, 6 Sn at 3.41 Å
4) Amm2, 47.5 Å³ per formula unit, energy above the lowest 17.5 kJ/mol; a = 5.268 Å, b = 9.469 Å, c = 5.711 Å
   Mg (0.500, 0.675, 0.346): 6 Sn at 3.09–3.28 Å, 5 Mg at 3.19–3.32 Å
   Mg (0.000, 0.000, 0.655): 8 Sn at 3.04–3.38 Å, 4 Mg at 3.30 Å
   Sn (0.500, 0.000, 0.391): 6 Mg at 3.04–3.09 Å, 4 Sn at 3.41 Å
   Sn (0.000, 0.335, 0.630): 7 Mg at 3.10–3.38 Å, 5 Sn at 3.13–3.41 Å
5) Pm-3m, 46.7 Å³ per formula unit, energy above the lowest 10.3 kJ/mol; a = 3.602 Å
   Mg (0.500, 0.500, 0.500): 8 Sn at 3.12 Å
   Sn (0.000, 0.000, 0.000): 8 Mg at 3.12 Å
6) P3m1, 48.2 Å³ per formula unit, energy above the lowest 25.3 kJ/mol; a = 3.322 Å, c = 15.142 Å
   Mg (0.000, 0.000, 0.163): 3 Sn at 3.11 Å, 9 Mg at 3.15–3.32 Å
   Mg (0.333, 0.667, 0.328): 3 Sn at 3.14 Å, 9 Mg at 3.15–3.32 Å
   Mg (0.000, 0.000, 0.840): 6 Sn at 3.11–3.13 Å, 6 Mg at 3.32 Å
   Sn (0.333, 0.667, 0.001): 6 Mg at 3.11 Å, 6 Sn at 3.32 Å
   Sn (0.000, 0.000, 0.492): 3 Mg at 3.14 Å, 9 Sn at 3.32–3.39 Å
   Sn (0.333, 0.667, 0.676): 3 Mg at 3.13 Å, 9 Sn at 3.32–3.39 Å
7) Cm, 47.9 Å³ per formula unit, energy above the lowest 20.2 kJ/mol; a = 11.960 Å, b = 3.344 Å, c = 7.625 Å, β = 109.6 °
   Mg (1.000, 0.000, 0.995): 5 Sn at 3.00–3.14 Å, 7 Mg at 3.16–3.34 Å
   Mg (0.679, 0.000, 0.349): 6 Sn at 3.06–3.36 Å, 6 Mg at 3.29–3.34 Å
   Mg (0.775, 0.500, 0.054): 5 Sn at 3.06–3.13 Å, 7 Mg at 3.16–3.34 Å
   Sn (0.600, 0.000, 0.731): 5 Mg at 3.13–3.36 Å, 7 Sn at 3.16–3.34 Å
   Sn (0.827, 0.500, 0.682): 5 Mg at 3.06–3.10 Å, 5 Sn at 3.16–3.34 Å
   Sn (0.953, 0.000, 0.356): 6 Mg at 3.00–3.25 Å, 4 Sn at 3.27–3.34 Å
8) R-3m, 47.0 Å³ per formula unit, energy above the lowest 0.0 kJ/mol; a = 3.487 Å, c = 13.378 Å
   Mg (0.667, 0.333, 0.333): 6 Sn at 3.00 Å, 6 Mg at 3.49 Å
   Sn (0.333, 0.667, 0.167): 6 Mg at 3.00 Å

---

## Relaxed crystal structure (±1.2 kcal/mol per atom)

### MgSn
Space group P-1 (No. 2), 6 atoms in the conventional cell
Cell: a = 3.334 Å, b = 5.183 Å, c = 8.229 Å, α = 91.19 °, β = 101.61 °, γ = 90.03 °
Mg ×1 at 0.0000 0.5000 0.5000
Mg ×2 at 0.8390 0.8730 0.1685
Sn ×2 at 0.6600 0.6317 0.8248
Sn ×1 at 0.5000 0.0000 0.5000
Volume 46.4 Å³ per formula unit, formation energy -6 kcal/mol